# Relaxed crystal structures (calculated, ±0.03 eV/atom)

HfSiS
Space group P4/nmm (No. 129), 6 atoms in the conventional cell, origin choice 2
Cell: a = 3.521 Å, c = 7.938 Å
Hf ×2 at 0.2500 0.2500 0.7298; neighbours 5 S at 2.64–2.77 Å, 4 Si at 2.77 Å
Si ×2 at 0.2500 0.7500 0.0000; neighbours 4 Si at 2.49 Å, 4 Hf at 2.77 Å
S ×2 at 0.7500 0.7500 0.6195; neighbours 5 Hf at 2.64–2.77 Å
Volume 49.2 Å³ per formula unit, formation energy -1.297 eV/atom
Same arrangement of atoms: ZrSiS, ZrGeSe, UAsSe

---

SrHfS3
Space group Pnma (No. 62), 20 atoms in the conventional cell
Cell: a = 7.052 Å, b = 9.690 Å, c = 6.692 Å
Sr ×4 at 0.4211 0.7500 0.5243; neighbours 8 S at 2.94–3.34 Å
Hf ×4 at 0.0000 0.5000 0.5000; neighbours 6 S at 2.51–2.54 Å
S ×8 at 0.1964 0.5491 0.8083; neighbours 2 Hf at 2.53 Å, 3 Sr at 2.97–3.34 Å
S ×4 at 0.5179 0.7500 0.0969; neighbours 2 Hf at 2.51 Å, 2 Sr at 2.94–2.96 Å
Volume 114.3 Å³ per formula unit, formation energy -2.084 eV/atom

* * *

# Relaxed crystal structures (±0.7 kcal/mol per atom)

Tb2HfS5
Space group Pnma (No. 62), 32 atoms in the conventional cell
Cell: a = 11.390 Å, b = 7.740 Å, c = 7.198 Å
Tb ×8 at 0.6775 0.5019 0.5286; neighbours 8 S at 2.80–2.95 Å
Hf ×4 at 0.5065 0.2500 0.0751; neighbours 7 S at 2.51–2.69 Å
S ×8 at 0.4092 0.0373 0.8352; neighbours 2 Hf at 2.51–2.63 Å, 2 Tb at 2.81–2.83 Å
S ×4 at 0.6829 0.2500 0.8360; neighbours 1 Hf at 2.65 Å, 4 Tb at 2.85–2.95 Å
S ×4 at 0.5036 0.2500 0.4481; neighbours 1 Hf at 2.69 Å, 4 Tb at 2.82–2.84 Å
S ×4 at 0.2913 0.2500 0.1854; neighbours 1 Hf at 2.58 Å, 4 Tb at 2.80–2.84 Å
Volume 158.6 Å³ per formula unit, formation energy -405 kcal/mol

HfTeS
Space group P3m1 (No. 156), 3 atoms in the conventional cell
Cell: a = 3.781 Å, c = 6.295 Å
Hf ×1 at 0.6667 0.3333 0.9705; neighbours 3 S at 2.54 Å, 3 Te at 2.87 Å
Te ×1 at 0.3333 0.6667 0.2667; neighbours 3 Hf at 2.87 Å
S ×1 at 0.0000 0.0000 0.7629; neighbours 3 Hf at 2.54 Å
Volume 77.9 Å³ per formula unit, formation energy -94 kcal/mol

Tl4HfS4
Space group P-1 (No. 2), 45 atoms in the conventional cell
Cell: a = 8.987 Å, b = 8.992 Å, c = 15.367 Å, α = 104.97 °, β = 103.72 °, γ = 90.13 °
Hf ×2 at 0.6807 0.0174 0.5997; neighbours 6 S at 2.50–2.62 Å
Hf ×2 at 0.3095 0.1719 0.1990; neighbours 6 S at 2.50–2.63 Å
Hf ×1 at 0.5000 0.0000 0.0000; neighbours 6 S at 2.55–2.57 Å
Tl ×2 at 0.0784 0.0525 0.7998; neighbours 5 S at 2.81–3.31 Å
Tl ×2 at 0.7225 0.2221 0.4018; neighbours 5 S at 2.91–3.30 Å
Tl ×2 at 0.0860 0.2242 0.5976; neighbours 4 S at 2.82–3.14 Å
Tl ×2 at 0.4473 0.2267 0.7968; neighbours 5 S at 2.88–3.33 Å
Tl ×2 at 0.0939 0.3769 0.3911; neighbours 4 S at 2.87–3.28 Å
Tl ×2 at 0.7027 0.3920 0.1931; neighbours 4 S at 2.87–3.32 Å
Tl ×2 at 0.4602 0.4131 0.5997; neighbours 5 S at 2.82–3.25 Å
Tl ×2 at 0.0988 0.5785 0.2004; neighbours 4 S at 2.82–3.17 Å
Tl ×2 at 0.7211 0.6084 0.0004; neighbours 4 S at 2.83–3.28 Å
Tl ×2 at 0.0999 0.7708 0.0059; neighbours 5 S at 2.87–3.29 Å
S ×2 at 0.0513 0.0591 0.4033; neighbours 1 Hf at 2.51 Å, 5 Tl at 2.82–3.30 Å
S ×2 at 0.3928 0.0670 0.5783; neighbours 2 Hf at 2.56–2.58 Å, 4 Tl at 2.91–3.21 Å
S ×2 at 0.2318 0.0704 0.0206; neighbours 2 Hf at 2.56 Å, 4 Tl at 2.87–3.31 Å
S ×2 at 0.5822 0.0879 0.1785; neighbours 2 Hf at 2.57–2.63 Å, 4 Tl at 2.87–3.28 Å
S ×2 at 0.0373 0.2350 0.1949; neighbours 1 Hf at 2.50 Å, 5 Tl at 2.81–3.32 Å
S ×2 at 0.3866 0.2511 0.3778; neighbours 2 Hf at 2.57–2.62 Å, 4 Tl at 2.90–3.25 Å
S ×2 at 0.3797 0.4408 0.1966; neighbours 1 Hf at 2.51 Å, 5 Tl at 2.82–3.33 Å
S ×2 at 0.2506 0.7101 0.3957; neighbours 1 Hf at 2.50 Å, 5 Tl at 2.82–3.28 Å
S ×2 at 0.4296 0.7267 0.0032; neighbours 1 Hf at 2.55 Å, 5 Tl at 2.83–3.28 Å
S ×2 at 0.2657 0.9016 0.2228; neighbours 2 Hf at 2.56–2.59 Å, 4 Tl at 2.88–3.21 Å
Volume 232.6 Å³ per formula unit, formation energy -177 kcal/mol

Hf9W4S
Space group P6_3/mmc (No. 194), 28 atoms in the conventional cell
Cell: a = 8.653 Å, c = 8.544 Å
Hf ×12 at 0.8034 0.6068 0.9478; neighbours 1 S at 2.66 Å, 4 W at 2.89–3.07 Å
Hf ×6 at 0.4557 0.9115 0.7500; neighbours 2 W at 2.90 Å, 1 S at 3.16 Å
W ×6 at 0.1105 0.2210 0.7500; neighbours 4 W at 2.70–2.87 Å, 8 Hf at 2.89–3.07 Å
W ×2 at 0.0000 0.0000 0.0000; neighbours 6 W at 2.70 Å, 6 Hf at 2.98 Å
S ×2 at 0.6667 0.3333 0.7500; neighbours 9 Hf at 2.66–3.16 Å
Volume 277.0 Å³ per formula unit, formation energy -100 kcal/mol